Relaxed crystal structures (computed, from a machine-learned potential, ±0.05 eV/atom)

Li5Co2Mn3O10
Space group P-1 (No. 2), 20 atoms in the conventional cell
Cell: a = 5.504 Å, b = 5.994 Å, c = 6.557 Å, α = 100.23 °, β = 98.80 °, γ = 111.15 °
Li ×2 at 0.7635 0.3866 0.9333; neighbours 4 O at 1.89–2.41 Å
Li ×2 at 0.8476 0.7956 0.3018; neighbours 5 O at 2.00–2.33 Å
Li ×1 at 0.5000 0.5000 0.5000; neighbours 6 O at 1.80–2.30 Å
Mn ×1 at 0.5000 0.0000 0.5000; neighbours 6 O at 1.94–2.23 Å
Mn ×2 at 0.6971 0.9053 0.9050; neighbours 6 O at 2.11–2.29 Å
Co ×2 at 0.0438 0.7446 0.6928; neighbours 6 O at 1.98–2.26 Å
O ×2 at 0.7915 0.9091 0.6027; neighbours 2 Mn at 1.94–2.13 Å, 3 Li at 2.04–2.30 Å, 1 Co at 2.05 Å
O ×2 at 0.5660 0.9163 0.2056; neighbours 2 Li at 1.99 Å, 3 Mn at 2.03–2.20 Å, 1 Co at 2.26 Å
O ×2 at 0.3212 0.5677 0.7145; neighbours 1 O at 1.53 Å, 3 Li at 1.90–2.41 Å, 1 Co at 2.15 Å, 1 Mn at 2.29 Å
O ×2 at 0.0411 0.2708 0.0261; neighbours 3 Li at 1.89–2.33 Å, 1 Co at 1.98 Å, 2 Mn at 2.11–2.22 Å
O ×2 at 0.2398 0.6149 0.4981; neighbours 1 O at 1.53 Å, 1 Li at 1.80 Å, 2 Co at 2.02–2.16 Å, 1 Mn at 2.23 Å
Volume 192.9 Å³ per formula unit, formation energy -1.613 eV/atom

MgCoFe2Ti3P6O24
Space group R3 (No. 146), 111 atoms in the conventional cell
Cell: a = 8.636 Å, c = 21.020 Å
Mg ×3 at 0.0000 0.0000 0.6234; neighbours 6 O at 1.99–2.12 Å
Ti ×3 at 0.0000 0.0000 0.3441; neighbours 6 O at 1.83–2.08 Å
Ti ×3 at 0.0000 0.0000 0.1411; neighbours 6 O at 1.95–2.10 Å
Ti ×3 at 0.0000 0.0000 0.7514; neighbours 6 O at 1.99–2.03 Å, 1 Co at 2.50 Å
Fe ×3 at 0.0000 0.0000 0.9994; neighbours 6 O at 2.16 Å
Fe ×3 at 0.0000 0.0000 0.4924; neighbours 6 O at 2.18–2.20 Å
Co ×3 at 0.0000 0.0000 0.8705; neighbours 6 O at 2.02–2.19 Å, 1 Ti at 2.50 Å
P ×9 at 0.6390 0.9680 0.4115; neighbours 4 O at 1.52–1.55 Å
P ×9 at 0.6671 0.6275 0.5773; neighbours 4 O at 1.51–1.56 Å
O ×9 at 0.8203 0.0054 0.6907; neighbours 1 P at 1.55 Å, 1 Ti at 2.03 Å, 1 Mg at 2.12 Å
O ×9 at 0.6547 0.1506 0.4059; neighbours 1 P at 1.52 Å, 1 Ti at 2.10 Å, 1 Fe at 2.17 Å
O ×9 at 0.5314 0.8552 0.4697; neighbours 1 P at 1.55 Å, 1 Ti at 1.99 Å, 1 Co at 2.19 Å
O ×9 at 0.8251 0.9891 0.4144; neighbours 1 P at 1.53 Å, 1 Ti at 2.08 Å, 1 Fe at 2.20 Å
O ×9 at 0.9657 0.1787 0.1858; neighbours 1 P at 1.51 Å, 1 Ti at 1.95 Å
O ×9 at 0.5062 0.6458 0.5966; neighbours 1 P at 1.53 Å, 1 Co at 2.02 Å, 1 Fe at 2.16 Å
O ×9 at 0.8320 0.8093 0.5648; neighbours 1 P at 1.53 Å, 1 Mg at 1.99 Å, 1 Fe at 2.18 Å
O ×9 at 0.7999 0.8332 0.3018; neighbours 1 P at 1.56 Å, 1 Ti at 1.83 Å
Volume 452.6 Å³ per formula unit, formation energy -2.545 eV/atom

TiAl
Space group Pm-3m (No. 221), 2 atoms in the conventional cell
Cell: a = 3.176 Å
Ti ×1 at 0.0000 0.0000 0.0000; neighbours 8 Al at 2.75 Å, 6 Ti at 3.18 Å
Al ×1 at 0.5000 0.5000 0.5000; neighbours 8 Ti at 2.75 Å
Volume 32.0 Å³ per formula unit, formation energy -0.270 eV/atom

Gd2ZnTl
Space group Fm-3m (No. 225), 16 atoms in the conventional cell
Cell: a = 7.397 Å
Gd ×8 at 0.2500 0.7500 0.7500; neighbours 4 Tl at 3.20 Å, 4 Zn at 3.20 Å, 6 Gd at 3.70 Å
Tl ×4 at 0.0000 0.0000 0.5000; neighbours 8 Gd at 3.20 Å
Zn ×4 at 0.5000 0.0000 0.5000; neighbours 8 Gd at 3.20 Å
Volume 101.2 Å³ per formula unit, formation energy -0.433 eV/atom


Relaxed crystal structures (±3 kJ/mol per atom)

Mn11Ta9O34
Space group P1 (No. 1), 54 atoms in the conventional cell
Cell: a = 3.040 Å, b = 3.762 Å, c = 57.428 Å, α = 89.47 °, β = 88.55 °, γ = 66.46 °
Ta ×1 at 0.2422 0.3943 0.9907; neighbours 5 O at 1.78–2.16 Å
Ta ×1 at 0.2252 0.5037 0.8432; neighbours 3 O at 2.02 Å, 3 Mn at 2.66–2.82 Å
Ta ×1 at 0.4922 0.1329 0.6737; neighbours 6 O at 2.01–2.11 Å
Ta ×1 at 0.2760 0.4714 0.7711; neighbours 5 O at 2.03–2.16 Å, 2 Ta at 2.86 Å
Ta ×1 at 0.8588 0.3442 0.7297; neighbours 6 O at 2.08–2.95 Å, 2 Ta at 2.86 Å
Ta ×1 at 0.5954 0.0441 0.5609; neighbours 7 O at 1.94–2.22 Å
Ta ×1 at 0.0861 0.0068 0.6154; neighbours 7 O at 1.95–2.27 Å
Ta ×1 at 0.2212 0.8540 0.5047; neighbours 7 O at 1.75–2.94 Å
Ta ×1 at 0.8706 0.7107 0.3813; neighbours 6 O at 1.85–2.09 Å
Mn ×1 at 0.9526 0.0012 0.9462; neighbours 4 O at 2.06–2.12 Å
Mn ×1 at 0.6715 0.5727 0.9024; neighbours 4 O at 2.07–2.16 Å
Mn ×1 at 0.9567 0.0630 0.8113; neighbours 5 O at 2.07–2.48 Å, 3 Ta at 2.66–2.82 Å
Mn ×1 at 0.3530 0.6483 0.3239; neighbours 6 O at 1.85–2.46 Å
Mn ×1 at 0.2666 0.8546 0.4377; neighbours 5 O at 1.96–2.21 Å
Mn ×1 at 0.1529 0.3051 0.2819; neighbours 8 O at 1.89–2.60 Å
Mn ×1 at 0.7447 0.1590 0.2374; neighbours 8 O at 1.90–2.58 Å
Mn ×1 at 0.5563 0.6686 0.1029; neighbours 6 O at 1.94–2.57 Å
Mn ×1 at 0.3474 0.9983 0.1930; neighbours 8 O at 1.89–2.57 Å
Mn ×1 at 0.9495 0.8374 0.1487; neighbours 8 O at 1.89–2.56 Å
Mn ×1 at 0.1908 0.4424 0.0553; neighbours 5 O at 1.83–2.22 Å
O ×1 at 0.2530 0.3990 0.9534; neighbours 3 Mn at 2.09–2.12 Å, 1 Ta at 2.14 Å
O ×1 at 0.9758 0.9611 0.9104; neighbours 4 Mn at 2.06–2.16 Å
O ×1 at 0.6984 0.5362 0.8664; neighbours 2 Ta at 2.02 Å, 1 Mn at 2.07 Å
O ×1 at 0.2598 0.4651 0.8079; neighbours 2 Ta at 2.03–2.11 Å, 3 Mn at 2.07 Å
O ×1 at 0.5611 0.8960 0.7789; neighbours 3 Ta at 2.03–2.16 Å, 2 Mn at 2.46–2.48 Å
O ×1 at 0.4783 0.1238 0.7087; neighbours 4 Ta at 2.01–2.95 Å
O ×1 at 0.1579 0.7399 0.7380; neighbours 4 Ta at 2.09–2.14 Å
O ×1 at 0.0680 0.0042 0.6499; neighbours 3 Ta at 1.98–2.10 Å
O ×1 at 0.7827 0.5488 0.6783; neighbours 3 Ta at 2.03–2.11 Å
O ×1 at 0.6873 0.8208 0.5971; neighbours 3 Ta at 1.95–2.22 Å
O ×1 at 0.3826 0.4088 0.6214; neighbours 3 Ta at 2.08 Å
O ×1 at 0.2975 0.6455 0.5543; neighbours 4 Ta at 2.08–2.94 Å
O ×1 at 0.9911 0.2370 0.5784; neighbours 3 Ta at 1.94–2.27 Å
O ×1 at 0.9092 0.4775 0.5037; neighbours 3 Ta at 2.00–2.15 Å
O ×1 at 0.6080 0.0582 0.5265; neighbours 3 Ta at 1.97–2.10 Å
O ×1 at 0.9454 0.4957 0.4357; neighbours 3 Mn at 1.96–2.21 Å
O ×1 at 0.2117 0.9163 0.4745; neighbours 1 Ta at 1.75 Å, 1 Mn at 2.12 Å
O ×1 at 0.5701 0.3128 0.3776; neighbours 3 Ta at 2.06–2.09 Å
O ×1 at 0.2717 0.8869 0.4004; neighbours 2 Ta at 1.96 Å, 1 Mn at 2.15 Å
O ×1 at 0.1968 0.2056 0.3168; neighbours 4 Mn at 1.95–2.46 Å
O ×1 at 0.8758 0.7413 0.3491; neighbours 1 Ta at 1.85 Å, 2 Mn at 1.96–2.31 Å
O ×1 at 0.7882 0.0355 0.2706; neighbours 4 Mn at 1.89–2.60 Å
O ×1 at 0.4912 0.6114 0.2922; neighbours 4 Mn at 1.85–2.46 Å
O ×1 at 0.3905 0.8763 0.2265; neighbours 4 Mn at 1.91–2.55 Å
O ×1 at 0.0997 0.4395 0.2498; neighbours 4 Mn at 1.90–2.58 Å
O ×1 at 0.9920 0.7173 0.1819; neighbours 4 Mn at 1.91–2.56 Å
O ×1 at 0.7006 0.2820 0.2052; neighbours 4 Mn at 1.90–2.57 Å
O ×1 at 0.5949 0.5537 0.1390; neighbours 4 Mn at 1.89–2.53 Å
O ×1 at 0.3020 0.1227 0.1610; neighbours 4 Mn at 1.89–2.56 Å
O ×1 at 0.1894 0.4149 0.0872; neighbours 3 Mn at 1.83–1.97 Å
O ×1 at 0.9092 0.9526 0.1154; neighbours 4 Mn at 1.94–2.57 Å
O ×1 at 0.2254 0.3994 0.0216; neighbours 1 Ta at 1.78 Å, 1 Mn at 1.94 Å
O ×1 at 0.5157 0.7983 0.0557; neighbours 3 Mn at 1.95–2.22 Å
O ×1 at 0.5281 0.8293 0.9859; neighbours 3 Ta at 1.97–2.16 Å
Volume 601.9 Å³ per formula unit, formation energy -10780 kJ/mol

Fe4C11Te2O11
Space group Pccn (No. 56), 112 atoms in the conventional cell
Cell: a = 6.657 Å, b = 15.561 Å, c = 17.219 Å
Fe ×8 at 0.6794 0.3255 0.6535; neighbours 3 C at 1.78–1.91 Å, 2 Fe at 2.53–2.73 Å, 2 Te at 2.59 Å
Fe ×8 at 0.8273 0.3336 0.3116; neighbours 3 C at 1.78–1.80 Å, 2 Te at 2.55 Å, 2 Fe at 2.73–2.80 Å
Te ×8 at 0.9908 0.2086 0.2387; neighbours 4 Fe at 2.55–2.60 Å
C ×8 at 0.2017 0.5846 0.3911; neighbours 1 O at 1.14 Å, 1 Fe at 1.78 Å
C ×8 at 0.9464 0.6427 0.8880; neighbours 1 O at 1.14 Å, 1 Fe at 1.78 Å
C ×8 at 0.9744 0.8291 0.1180; neighbours 1 O at 1.14 Å, 1 Fe at 1.79 Å
C ×8 at 0.0886 0.5707 0.7350; neighbours 1 O at 1.15 Å, 1 Fe at 1.78 Å
C ×8 at 0.3315 0.6140 0.6185; neighbours 1 O at 1.14 Å, 1 Fe at 1.80 Å
C ×4 at 0.2500 0.7500 0.9300; neighbours 1 O at 1.17 Å, 2 Fe at 1.91 Å
O ×8 at 0.7970 0.6220 0.9151; neighbours 1 C at 1.14 Å
O ×8 at 0.1511 0.1698 0.9271; neighbours 1 C at 1.14 Å
O ×4 at 0.2500 0.7500 0.9982; neighbours 1 C at 1.17 Å
O ×8 at 0.3728 0.9720 0.4222; neighbours 1 C at 1.14 Å
O ×8 at 0.0296 0.9965 0.2514; neighbours 1 C at 1.15 Å
O ×8 at 0.4276 0.5781 0.5742; neighbours 1 C at 1.14 Å
Volume 445.9 Å³ per formula unit, formation energy -1857 kJ/mol

Er2Si2O7
Space group C2/m (No. 12), 22 atoms in the conventional cell
Cell: a = 6.836 Å, b = 8.913 Å, c = 4.703 Å, β = 101.73 °
Er ×4 at 0.0000 0.3063 0.0000; neighbours 6 O at 2.23–2.29 Å
Si ×4 at 0.7187 0.5000 0.4130; neighbours 4 O at 1.62 Å
O ×8 at 0.2636 0.6500 0.7782; neighbours 1 Si at 1.63 Å, 2 Er at 2.23–2.29 Å
O ×2 at 0.5000 0.5000 0.5000; neighbours 2 Si at 1.63 Å
O ×4 at 0.1188 0.5000 0.2844; neighbours 1 Si at 1.62 Å, 2 Er at 2.23 Å
Volume 140.3 Å³ per formula unit, formation energy -3851 kJ/mol